## Crystal structures (computed, ±0.03 eV/atom)

La3PtI3
Space group I4_132 (No. 214), 56 atoms in the conventional cell
Cell: a = 12.544 Å
La ×24 at 0.6250 0.6073 0.8573; neighbours 4 I at 3.32–3.38 Å
Pt ×8 at 0.1250 0.1250 0.1250
I ×24 at 0.1250 0.6129 0.6371; neighbours 4 La at 3.32–3.38 Å
Volume 246.7 Å³ per formula unit, formation energy -1.407 eV/atom

---

La2Ru2I
Space group Cmcm (No. 63), 20 atoms in the conventional cell
Cell: a = 4.310 Å, b = 7.401 Å, c = 17.691 Å
La ×8 at 0.5000 0.9948 0.1089; neighbours 6 Ru at 2.96–3.23 Å, 3 I at 3.50–3.55 Å
Ru ×8 at 0.5000 0.3196 0.5057; neighbours 3 Ru at 2.40–2.68 Å, 6 La at 2.96–3.23 Å
I ×4 at 0.5000 0.3369 0.2500; neighbours 6 La at 3.50–3.55 Å
Volume 141.1 Å³ per formula unit, formation energy -0.589 eV/atom